Crystal structures (calculated, from a machine-learned potential, ±0.7 kcal/mol per atom)

FeP4O12
Space group Cc (No. 9), 68 atoms in the conventional cell
Cell: a = 8.219 Å, b = 11.598 Å, c = 8.943 Å, β = 91.75 °
Fe ×4 at 0.4955 0.1140 0.7439; neighbours 6 O at 1.96–2.04 Å
P ×4 at 0.2603 0.9476 0.5249; neighbours 4 O at 1.48–1.61 Å
P ×4 at 0.4469 0.3365 0.5242; neighbours 4 O at 1.45–1.63 Å
P ×4 at 0.7395 0.0374 0.4891; neighbours 4 O at 1.48–1.61 Å
P ×4 at 0.5506 0.3407 0.9595; neighbours 4 O at 1.48–1.55 Å
O ×4 at 0.3764 0.0126 0.1443; neighbours 1 P at 1.48 Å, 1 Fe at 1.96 Å
O ×4 at 0.3976 0.7645 0.1167; neighbours 1 P at 1.50 Å, 1 Fe at 1.97 Å
O ×4 at 0.8290 0.0611 0.0795; neighbours 2 P at 1.57–1.62 Å
O ×4 at 0.1174 0.8827 0.6014; neighbours 2 P at 1.57–1.63 Å
O ×4 at 0.6729 0.8824 0.1008; neighbours 1 P at 1.48 Å, 1 Fe at 1.97 Å
O ×4 at 0.3249 0.8806 0.3987; neighbours 1 P at 1.48 Å, 1 Fe at 2.00 Å
O ×4 at 0.8848 0.8948 0.9094; neighbours 2 P at 1.55–1.61 Å
O ×4 at 0.6039 0.2452 0.8628; neighbours 1 P at 1.48 Å, 1 Fe at 2.04 Å
O ×4 at 0.5431 0.7216 0.6122; neighbours 1 P at 1.55 Å
O ×4 at 0.6293 0.0052 0.8678; neighbours 1 P at 1.48 Å, 1 Fe at 1.99 Å
O ×4 at 0.1732 0.9408 0.9523; neighbours 2 P at 1.54–1.61 Å
O ×4 at 0.4549 0.3365 0.3623; neighbours 1 P at 1.45 Å
Volume 213.0 Å³ per formula unit, formation energy -827 kcal/mol

Li2MnCrO4
Space group P-1 (No. 2), 64 atoms in the conventional cell
Cell: a = 5.893 Å, b = 10.011 Å, c = 10.031 Å, α = 107.80 °, β = 91.80 °, γ = 91.16 °
Li ×2 at 0.7352 0.0098 0.2552; neighbours 6 O at 2.02–2.42 Å
Li ×2 at 0.4923 0.2496 0.2500; neighbours 6 O at 2.07–2.18 Å
Li ×2 at 0.5109 0.2499 0.7485; neighbours 6 O at 2.06–2.30 Å
Li ×2 at 0.0039 0.2491 0.2500; neighbours 6 O at 2.05–2.27 Å
Li ×2 at 0.2446 0.2492 0.0012; neighbours 6 O at 2.06–2.17 Å
Li ×2 at 0.0017 0.2522 0.7543; neighbours 6 O at 1.97–2.33 Å
Li ×2 at 0.7565 0.2517 0.5062; neighbours 6 O at 2.07–2.23 Å
Li ×2 at 0.2551 0.4925 0.2469; neighbours 6 O at 2.04–2.34 Å
Mn ×1 at 0.5000 0.0000 0.0000; neighbours 6 O at 1.93–2.20 Å
Mn ×1 at 0.5000 0.0000 0.5000; neighbours 6 O at 1.94–2.16 Å
Mn ×2 at 0.7626 0.0021 0.7509; neighbours 6 O at 1.90–2.22 Å
Mn ×1 at 0.0000 0.0000 0.0000; neighbours 6 O at 1.92–2.20 Å
Mn ×2 at 0.7493 0.5015 0.2512; neighbours 6 O at 1.94–2.18 Å
Mn ×1 at 0.0000 0.5000 0.5000; neighbours 6 O at 1.94–2.17 Å
Cr ×1 at 0.0000 0.0000 0.5000; neighbours 6 O at 1.97–2.01 Å
Cr ×2 at 0.7454 0.2514 0.0045; neighbours 6 O at 1.97–2.02 Å
Cr ×1 at 0.5000 0.5000 0.0000; neighbours 6 O at 1.98–2.00 Å
Cr ×1 at 0.0000 0.5000 0.0000; neighbours 6 O at 1.98–2.02 Å
Cr ×1 at 0.5000 0.5000 0.5000; neighbours 6 O at 1.98–2.02 Å
Cr ×2 at 0.2543 0.2487 0.4977; neighbours 6 O at 1.96–2.02 Å
O ×2 at 0.2272 0.1141 0.1281; neighbours 3 Mn at 1.92–2.20 Å, 3 Li at 2.05–2.13 Å
O ×2 at 0.5021 0.1260 0.8874; neighbours 2 Mn at 1.93–2.22 Å, 1 Cr at 1.98 Å, 3 Li at 2.11–2.13 Å
O ×2 at 0.2657 0.1134 0.6097; neighbours 1 Mn at 1.95 Å, 2 Cr at 2.00 Å, 3 Li at 2.09–2.33 Å
O ×2 at 0.7290 0.1239 0.1202; neighbours 2 Mn at 1.93–2.20 Å, 1 Cr at 1.97 Å, 3 Li at 2.02–2.16 Å
O ×2 at 0.5226 0.3795 0.1239; neighbours 1 Mn at 1.94 Å, 2 Cr at 1.98–2.01 Å, 3 Li at 2.08–2.17 Å
O ×2 at 0.7785 0.1172 0.6314; neighbours 2 Mn at 1.90–2.16 Å, 3 Li at 1.97–2.21 Å, 1 Cr at 2.01 Å
O ×2 at 0.9764 0.1266 0.8870; neighbours 2 Mn at 1.95 Å, 1 Cr at 2.02 Å, 3 Li at 2.06–2.42 Å
O ×2 at 0.4734 0.1176 0.3783; neighbours 2 Mn at 1.94–1.98 Å, 1 Cr at 2.01 Å, 3 Li at 2.11–2.23 Å
O ×2 at 0.7414 0.3825 0.8891; neighbours 3 Cr at 1.99 Å, 3 Li at 2.06–2.24 Å
O ×2 at 0.5004 0.3706 0.6150; neighbours 2 Cr at 1.98 Å, 3 Li at 2.06–2.12 Å, 1 Mn at 2.18 Å
O ×2 at 0.9952 0.3735 0.1173; neighbours 2 Cr at 1.98 Å, 3 Li at 2.08 Å, 1 Mn at 2.17 Å
O ×2 at 1.0000 0.1292 0.3863; neighbours 2 Cr at 1.97 Å, 3 Li at 2.07–2.10 Å, 1 Mn at 2.16 Å
O ×2 at 0.0288 0.3767 0.6185; neighbours 2 Mn at 1.94–1.96 Å, 1 Cr at 2.02 Å, 3 Li at 2.09–2.34 Å
O ×2 at 0.7495 0.3936 0.3833; neighbours 2 Mn at 1.94 Å, 1 Cr at 2.02 Å, 3 Li at 2.15–2.27 Å
O ×2 at 0.2423 0.3896 0.8789; neighbours 1 Mn at 1.94 Å, 2 Cr at 2.00–2.02 Å, 3 Li at 2.05–2.30 Å
O ×2 at 0.7386 0.6265 0.6199; neighbours 2 Cr at 1.96–1.98 Å, 3 Li at 2.04–2.09 Å, 1 Mn at 2.17 Å
Volume 70.4 Å³ per formula unit, formation energy -422 kcal/mol

Ba2ErTaO6
Space group Fm-3m (No. 225), 40 atoms in the conventional cell
Cell: a = 8.399 Å
Ba ×8 at 0.2500 0.2500 0.2500; neighbours 12 O at 2.97 Å
Er ×4 at 0.5000 0.0000 0.0000; neighbours 6 O at 2.21 Å
Ta ×4 at 0.0000 0.0000 0.0000; neighbours 6 O at 1.99 Å
O ×24 at 0.2367 0.5000 0.5000; neighbours 1 Ta at 1.99 Å, 1 Er at 2.21 Å, 4 Ba at 2.97 Å
Volume 148.1 Å³ per formula unit, formation energy -819 kcal/mol
Same arrangement of atoms: Cs2BiAuI6, Cs2RbSbF6, K2AgErCl6, Cs2LiLuCl6

* * *

Crystal structures (±5 kJ/mol per atom)

### Na12Zn2Nb4Si9O36
Space group P3c1 (No. 158), 126 atoms in the conventional cell
Cell: a = 9.018 Å, c = 21.682 Å
Na ×6 at 0.6297 0.0176 0.2401; neighbours 7 O at 2.32–2.93 Å
Na ×6 at 0.3291 0.3439 0.6035; neighbours 6 O at 2.34–2.96 Å
Na ×6 at 0.9611 0.6850 0.9120; neighbours 7 O at 2.25–3.04 Å
Na ×2 at 0.0000 0.0000 0.4973; neighbours 6 O at 2.31–2.53 Å
Na ×2 at 0.6667 0.3333 0.8225; neighbours 6 O at 2.35–2.52 Å
Na ×2 at 0.3333 0.6667 0.1655; neighbours 6 O at 2.40–2.53 Å
Nb ×2 at 0.0000 0.0000 0.6488; neighbours 6 O at 1.90–2.05 Å
Nb ×2 at 0.6667 0.3333 0.9761; neighbours 6 O at 1.94–2.02 Å
Nb ×2 at 0.3333 0.6667 0.0181; neighbours 6 O at 1.88–2.04 Å
Nb ×2 at 0.3333 0.6667 0.3095; neighbours 6 O at 1.93–2.01 Å
Zn ×2 at 0.0000 0.0000 0.3533; neighbours 6 O at 1.96–2.32 Å
Zn ×2 at 0.6667 0.3333 0.6826; neighbours 6 O at 2.07–2.14 Å
Si ×6 at 0.2902 0.9980 0.2554; neighbours 4 O at 1.57–1.69 Å
Si ×6 at 0.9631 0.3318 0.5822; neighbours 4 O at 1.58–1.67 Å
Si ×6 at 0.6204 0.6573 0.9160; neighbours 4 O at 1.57–1.65 Å
O ×6 at 0.2017 0.0050 0.3169; neighbours 1 Si at 1.57 Å, 1 Zn at 1.96 Å, 1 Na at 2.25 Å
O ×6 at 0.8043 0.9646 0.6943; neighbours 1 Si at 1.69 Å, 1 Nb at 1.90 Å, 2 Na at 2.44–2.93 Å
O ×6 at 0.8931 0.3884 0.6392; neighbours 1 Si at 1.58 Å, 1 Zn at 2.07 Å, 2 Na at 2.34–2.37 Å
O ×6 at 0.4723 0.3165 0.0210; neighbours 1 Si at 1.67 Å, 1 Nb at 1.94 Å, 1 Na at 2.68 Å
O ×6 at 0.4887 0.6267 0.9731; neighbours 1 Si at 1.64 Å, 1 Nb at 1.88 Å, 1 Na at 3.04 Å
O ×6 at 0.1388 0.6441 0.3550; neighbours 1 Si at 1.65 Å, 1 Nb at 1.93 Å, 1 Na at 2.81 Å
O ×6 at 0.0313 0.8275 0.4256; neighbours 1 Si at 1.57 Å, 3 Na at 2.31–2.42 Å, 1 Zn at 2.32 Å
O ×6 at 0.9528 0.1468 0.5883; neighbours 1 Si at 1.63 Å, 1 Nb at 2.05 Å, 3 Na at 2.34–2.96 Å
O ×6 at 0.6941 0.1653 0.7456; neighbours 1 Si at 1.59 Å, 1 Zn at 2.14 Å, 3 Na at 2.32–2.39 Å
O ×6 at 0.6408 0.4876 0.9149; neighbours 1 Si at 1.63 Å, 1 Nb at 2.02 Å, 3 Na at 2.52–2.58 Å
O ×6 at 0.3107 0.4776 0.0758; neighbours 1 Si at 1.65 Å, 1 Nb at 2.04 Å, 3 Na at 2.39–2.77 Å
O ×6 at 0.3086 0.8243 0.2499; neighbours 1 Si at 1.66 Å, 1 Nb at 2.01 Å, 3 Na at 2.40–2.60 Å
Volume 763.5 Å³ per formula unit, formation energy −16490 kJ/mol

### Na2SnO3
Space group C2/c (No. 15), 48 atoms in the conventional cell
Cell: a = 5.501 Å, b = 9.536 Å, c = 10.999 Å, β = 99.77 °
Na ×8 at 0.2631 0.4212 0.5002; neighbours 6 O at 2.31–2.52 Å
Na ×4 at 0.2500 0.2500 0.0000; neighbours 6 O at 2.27–2.49 Å
Na ×4 at 0.0000 0.0852 0.7500; neighbours 6 O at 2.33 Å
Sn ×4 at 0.0000 0.4183 0.7500; neighbours 6 O at 2.08 Å
Sn ×4 at 0.0000 0.2491 0.2500; neighbours 6 O at 2.08 Å
O ×8 at 0.3522 0.4004 0.8564; neighbours 2 Sn at 2.09 Å, 4 Na at 2.27–2.43 Å
O ×8 at 0.1493 0.2699 0.6448; neighbours 2 Sn at 2.08 Å, 4 Na at 2.31–2.52 Å
O ×8 at 0.0948 0.4154 0.1443; neighbours 2 Sn at 2.08 Å, 4 Na at 2.31–2.51 Å
Volume 71.1 Å³ per formula unit, formation energy −1172 kJ/mol

### NaHPO3
Space group P-1 (No. 2), 24 atoms in the conventional cell
Cell: a = 6.575 Å, b = 6.762 Å, c = 8.077 Å, α = 79.06 °, β = 80.37 °, γ = 72.56 °
Na ×2 at 0.7051 0.9496 0.3261; neighbours 5 O at 2.27–2.69 Å
Na ×2 at 0.1279 0.6307 0.0989; neighbours 5 O at 2.27–2.78 Å, 2 H at 2.43–2.44 Å
P ×2 at 0.2719 0.7299 0.4046; neighbours 4 O at 1.48–1.62 Å
P ×2 at 0.6768 0.4767 0.2436; neighbours 4 O at 1.48–1.61 Å
H ×2 at 0.9967 0.9871 0.9579; neighbours 1 H at 0.74 Å, 2 Na at 2.43–2.44 Å
H ×2 at 0.2048 0.2434 0.2465
O ×2 at 0.2478 0.5636 0.5722; neighbours 2 P at 1.60 Å
O ×2 at 0.7755 0.6387 0.1410; neighbours 1 P at 1.49 Å, 3 Na at 2.27–2.78 Å
O ×2 at 0.2862 0.7204 0.8261; neighbours 1 P at 1.48 Å, 2 Na at 2.33–2.35 Å
O ×2 at 0.0641 0.8069 0.3345; neighbours 1 P at 1.48 Å, 2 Na at 2.27–2.35 Å
O ×2 at 0.3884 0.8726 0.4357; neighbours 1 P at 1.48 Å, 2 Na at 2.29–2.36 Å
O ×2 at 0.4209 0.5722 0.2764; neighbours 2 P at 1.61 Å, 1 Na at 2.48 Å
Volume 83.5 Å³ per formula unit, formation energy −1082 kJ/mol

### LaCeMo12S16
Space group P-1 (No. 2), 30 atoms in the conventional cell
Cell: a = 6.487 Å, b = 6.487 Å, c = 12.976 Å, α = 88.57 °, β = 88.57 °, γ = 88.57 °
La ×1 at 0.0000 0.0000 0.5000; neighbours 8 S at 2.82–3.01 Å
Ce ×1 at 0.0000 0.0000 0.0000; neighbours 8 S at 2.80–3.00 Å
Mo ×2 at 0.2267 0.4215 0.7823; neighbours 5 S at 2.39–2.58 Å, 4 Mo at 2.65–2.70 Å
Mo ×2 at 0.2269 0.4199 0.2811; neighbours 5 S at 2.39–2.58 Å, 4 Mo at 2.65–2.70 Å
Mo ×2 at 0.5633 0.2277 0.7109; neighbours 5 S at 2.39–2.58 Å, 4 Mo at 2.65–2.70 Å
Mo ×2 at 0.5634 0.2259 0.2097; neighbours 5 S at 2.39–2.58 Å, 4 Mo at 2.65–2.70 Å
Mo ×2 at 0.4207 0.5641 0.6140; neighbours 5 S at 2.39–2.59 Å, 4 Mo at 2.65–2.70 Å
Mo ×2 at 0.4207 0.5626 0.1128; neighbours 5 S at 2.39–2.58 Å, 4 Mo at 2.65–2.70 Å
S ×2 at 0.7507 0.3766 0.5628; neighbours 4 Mo at 2.44–2.59 Å, 1 La at 3.01 Å
S ×2 at 0.7521 0.3744 0.0622; neighbours 4 Mo at 2.44–2.58 Å, 1 Ce at 3.00 Å
S ×2 at 0.1249 0.7518 0.6884; neighbours 4 Mo at 2.44–2.58 Å, 1 La at 3.01 Å
S ×2 at 0.1249 0.7510 0.1871; neighbours 4 Mo at 2.44–2.58 Å, 1 Ce at 3.00 Å
S ×2 at 0.3750 0.1256 0.8764; neighbours 4 Mo at 2.44–2.58 Å, 1 Ce at 3.00 Å
S ×2 at 0.3760 0.1241 0.3750; neighbours 4 Mo at 2.44–2.58 Å, 1 La at 3.01 Å
S ×2 at 0.2443 0.2450 0.6227; neighbours 3 Mo at 2.39 Å, 1 La at 2.82 Å
S ×2 at 0.2437 0.2431 0.1214; neighbours 3 Mo at 2.39 Å, 1 Ce at 2.80 Å
Volume 545.5 Å³ per formula unit, formation energy −3100 kJ/mol

### Gd2IrAg
Space group Fm-3m (No. 225), 16 atoms in the conventional cell
Cell: a = 7.031 Å
Gd ×8 at 0.2500 0.7500 0.7500; neighbours 4 Ir at 3.04 Å, 4 Ag at 3.04 Å, 6 Gd at 3.52 Å
Ag ×4 at 0.0000 0.0000 0.5000; neighbours 8 Gd at 3.04 Å, 6 Ir at 3.52 Å
Ir ×4 at 0.5000 0.0000 0.5000; neighbours 8 Gd at 3.04 Å, 6 Ag at 3.52 Å
Volume 86.9 Å³ per formula unit, formation energy −197 kJ/mol

### SrMg6CuO8
Space group P4/mmm (No. 123), 16 atoms in the conventional cell
Cell: a = 4.431 Å, c = 8.502 Å
Sr ×1 at 0.0000 0.0000 0.0000; neighbours 6 O at 2.22–2.32 Å
Mg ×1 at 0.5000 0.5000 0.5000; neighbours 6 O at 2.15–2.22 Å
Mg ×1 at 0.0000 0.0000 0.5000; neighbours 6 O at 1.93–2.22 Å
Mg ×4 at 0.0000 0.5000 0.7436; neighbours 6 O at 2.07–2.22 Å
Cu ×1 at 0.5000 0.5000 0.0000; neighbours 6 O at 2.10–2.22 Å
O ×2 at 0.5000 0.5000 0.7535; neighbours 1 Cu at 2.10 Å, 5 Mg at 2.15–2.22 Å
O ×2 at 0.0000 0.0000 0.7269; neighbours 5 Mg at 1.93–2.22 Å, 1 Sr at 2.32 Å
O ×2 at 0.0000 0.5000 0.0000; neighbours 2 Mg at 2.18 Å, 2 Cu at 2.22 Å, 2 Sr at 2.22 Å
O ×2 at 0.0000 0.5000 0.5000; neighbours 6 Mg at 2.07–2.22 Å
Volume 167.0 Å³ per formula unit, formation energy −4025 kJ/mol